# Crystal structure (calculated, ±0.7 kcal/mol per atom)

Na6Sc4Al4Si3S9O48
Space group P1 (No. 1), 222 atoms in the conventional cell
Cell: a = 8.565 Å, b = 14.784 Å, c = 21.828 Å, α = 90.30 °, β = 90.72 °, γ = 90.01 °
Na: neighbours 6 to 8 O at 2.21–3.02 Å
Sc: neighbours 6 O at 1.85–2.46 Å
Al: neighbours 5 to 6 O at 1.69–2.20 Å
Si: neighbours 4 O at 1.59–1.66 Å
S: neighbours 4 O at 1.43–1.49 Å
O: neighbours 0 to 1 Si at 1.59–1.66 Å, 0 to 1 Al at 1.69–2.20 Å, 0 to 2 Na at 2.21–3.02 Å, 0 to 1 S at 1.43–1.49 Å, 0 to 1 Sc at 1.85–2.46 Å
Volume 921.3 Å³ per formula unit, formation energy -4221 kcal/mol